Relaxed crystal structures (calculated, from a machine-learned potential, ±0.05 eV/atom)

### Tb2Al3Ge4
Space group Cmce (No. 64), 36 atoms in the conventional cell
Cell: a = 5.947 Å, b = 14.751 Å, c = 7.781 Å
Tb ×8 at 0.0000 0.8857 0.4193
Al ×4 at 0.0000 0.0000 0.0000
Al ×8 at 0.7500 0.7154 0.2500
Ge ×8 at 0.7500 0.5454 0.2500
Ge ×8 at 0.0000 0.8143 0.0538
Volume 170.7 Å³ per formula unit, formation energy −0.507 eV/atom

---

### TbAl2Ge2
Space group P-3m1 (No. 164), 5 atoms in the conventional cell
Cell: a = 4.219 Å, c = 6.646 Å
Tb ×1 at 0.0000 0.0000 0.5000
Al ×2 at 0.6667 0.3333 0.8562
Ge ×2 at 0.6667 0.3333 0.2425
Volume 102.4 Å³ per formula unit, formation energy −0.487 eV/atom